## Crystal structures (calculated, from a machine-learned potential, ±5 kJ/mol per atom)

### MnHO2
Space group P4_32_12 (No. 96), 32 atoms in the conventional cell
Cell: a = 5.918 Å, c = 8.770 Å
Mn ×8; neighbours 6 O at 1.90–2.25 Å
H ×8; neighbours 1 O at 0.97 Å
O ×8; neighbours 3 Mn at 1.90–1.94 Å
O ×8; neighbours 1 H at 0.97 Å, 3 Mn at 1.95–2.25 Å
Volume 38.4 Å³ per formula unit, formation energy −635 kJ/mol

### Mn12HO24
Space group Pc (No. 7), 74 atoms in the conventional cell
Cell: a = 8.998 Å, b = 5.747 Å, c = 15.925 Å, β = 121.50 °
Mn ×2; neighbours 6 O at 1.84–1.90 Å
Mn ×2; neighbours 6 O at 1.85–1.91 Å
Mn ×2; neighbours 6 O at 1.88–1.90 Å
Mn ×2; neighbours 6 O at 1.85–1.91 Å
Mn ×2; neighbours 6 O at 1.87–1.94 Å
Mn ×2; neighbours 6 O at 1.88–1.91 Å
Mn ×2; neighbours 6 O at 1.86–1.92 Å
Mn ×2; neighbours 6 O at 1.85–1.95 Å
Mn ×2; neighbours 6 O at 1.89–2.16 Å
Mn ×2; neighbours 6 O at 1.88–1.91 Å
Mn ×2; neighbours 6 O at 1.79–1.95 Å
Mn ×2; neighbours 6 O at 1.88–1.92 Å
H ×2; neighbours 1 O at 0.98 Å
O ×2; neighbours 3 Mn at 1.85–1.91 Å
O ×2; neighbours 3 Mn at 1.88–1.90 Å
O ×2; neighbours 3 Mn at 1.89–1.91 Å
O ×2; neighbours 3 Mn at 1.88 Å
O ×2; neighbours 3 Mn at 1.88–1.90 Å
O ×2; neighbours 3 Mn at 1.87–1.90 Å
O ×2; neighbours 3 Mn at 1.88–1.90 Å
O ×2; neighbours 3 Mn at 1.85–1.89 Å
O ×2; neighbours 3 Mn at 1.79–2.01 Å
O ×2; neighbours 3 Mn at 1.88–1.90 Å
O ×2; neighbours 3 Mn at 1.85–1.90 Å
O ×2; neighbours 3 Mn at 1.88–1.91 Å
O ×2; neighbours 3 Mn at 1.86–1.91 Å
O ×2; neighbours 3 Mn at 1.87–1.89 Å
O ×2; neighbours 3 Mn at 1.87–1.91 Å
O ×2; neighbours 3 Mn at 1.87–1.90 Å
O ×2; neighbours 3 Mn at 1.90 Å
O ×2; neighbours 3 Mn at 1.90 Å
O ×2; neighbours 1 H at 0.98 Å, 3 Mn at 1.95–2.16 Å
O ×2; neighbours 3 Mn at 1.90 Å
O ×2; neighbours 3 Mn at 1.91 Å
O ×2; neighbours 3 Mn at 1.89–1.94 Å
O ×2; neighbours 3 Mn at 1.92–1.94 Å
O ×2; neighbours 3 Mn at 1.91 Å
Volume 351.1 Å³ per formula unit, formation energy −6444 kJ/mol